## Relaxed crystal structures (calculated, ±0.9 kcal/mol per atom)

Ge3Te2Se
Space group C2 (No. 5), 12 atoms in the conventional cell
Cell: a = 7.100 Å, b = 4.268 Å, c = 9.938 Å, β = 91.01 °
Ge ×2 at 0.5000 0.4659 0.0000; neighbours 4 Te at 2.78–2.96 Å
Ge ×4 at 0.6631 0.9632 0.6530; neighbours 2 Se at 2.60–2.88 Å, 2 Te at 2.79–2.95 Å
Te ×4 at 0.6672 0.0311 0.1733; neighbours 4 Ge at 2.78–2.96 Å
Se ×2 at 0.5000 0.5454 0.5000; neighbours 4 Ge at 2.60–2.88 Å
Volume 150.6 Å³ per formula unit, formation energy -15 kcal/mol

ThGeSe
Space group I4/mmm (No. 139), 12 atoms in the conventional cell
Cell: a = 4.022 Å, c = 17.479 Å
Th ×4 at 0.0000 0.0000 0.8669; neighbours 5 Se at 3.01–3.10 Å, 4 Ge at 3.07 Å
Ge ×4 at 0.5000 0.0000 0.0000; neighbours 4 Ge at 2.84 Å, 4 Th at 3.07 Å
Se ×4 at 0.0000 0.0000 0.6894; neighbours 5 Th at 3.01–3.10 Å
Volume 70.7 Å³ per formula unit, formation energy -103 kcal/mol

Tl4GeSe4
Space group C2/c (No. 15), 72 atoms in the conventional cell
Cell: a = 11.559 Å, b = 7.298 Å, c = 24.785 Å, β = 99.79 °
Tl ×8 at 0.6919 0.0401 0.5022; neighbours 6 Se at 3.07–3.59 Å
Tl ×8 at 0.8895 0.7827 0.6802; neighbours 5 Se at 3.02–3.64 Å
Tl ×8 at 0.8106 0.8686 0.8359; neighbours 5 Se at 3.08–3.34 Å
Tl ×4 at 0.0000 0.0000 0.5000; neighbours 6 Se at 3.13–3.64 Å
Tl ×4 at 0.5000 0.6691 0.7500; neighbours 4 Se at 2.99–3.28 Å
Ge ×8 at 0.5606 0.8769 0.6239; neighbours 4 Se at 2.35–2.37 Å
Se ×8 at 0.6996 0.7186 0.5823; neighbours 1 Ge at 2.35 Å, 5 Tl at 3.02–3.28 Å
Se ×8 at 0.0134 0.6546 0.5754; neighbours 1 Ge at 2.37 Å, 5 Tl at 3.09–3.31 Å
Se ×8 at 0.6064 0.6884 0.8813; neighbours 1 Ge at 2.36 Å, 6 Tl at 3.08–3.64 Å
Se ×8 at 0.1526 0.4583 0.7130; neighbours 1 Ge at 2.36 Å, 5 Tl at 2.99–3.64 Å
Volume 257.6 Å³ per formula unit, formation energy -80 kcal/mol

## Relaxed crystal structures (±5 kJ/mol per atom)

### Tl2GeSe3
Space group P-1 (No. 2), 12 atoms in the conventional cell
Cell: a = 6.836 Å, b = 6.856 Å, c = 8.701 Å, α = 91.52 °, β = 110.44 °, γ = 114.58 °
Tl ×2; neighbours 7 Se at 3.05–3.70 Å
Tl ×2; neighbours 7 Se at 3.14–3.77 Å
Ge ×2; neighbours 4 Se at 2.31–2.41 Å
Se ×2; neighbours 1 Ge at 2.31 Å, 5 Tl at 3.20–3.60 Å
Se ×2; neighbours 1 Ge at 2.32 Å, 5 Tl at 3.05–3.77 Å
Se ×2; neighbours 2 Ge at 2.40 Å, 4 Tl at 3.45–3.70 Å
Volume 170.2 Å³ per formula unit, formation energy −220 kJ/mol

### UGeSe
Space group I4/mmm (No. 139), 12 atoms in the conventional cell
Cell: a = 3.922 Å, c = 16.937 Å
U ×4; neighbours 5 Se at 2.91–3.02 Å, 4 Ge at 3.01 Å
Ge ×4; neighbours 4 Ge at 2.77 Å, 4 U at 3.01 Å
Se ×4; neighbours 5 U at 2.91–3.02 Å
Volume 65.1 Å³ per formula unit, formation energy −329 kJ/mol
Same arrangement of atoms: ThGeS, ThGeSe

### ZrGeSe
Space group P4/nmm (No. 129), 6 atoms in the conventional cell
Cell: a = 3.700 Å, c = 8.235 Å
Zr ×2; neighbours 5 Se at 2.78–2.94 Å, 4 Ge at 2.85 Å
Ge ×2; neighbours 4 Ge at 2.62 Å, 4 Zr at 2.85 Å
Se ×2; neighbours 5 Zr at 2.78–2.94 Å
Volume 56.4 Å³ per formula unit, formation energy −350 kJ/mol
Same arrangement of atoms: USiS, HfSiS

### SiGe3
Space group Fmm2 (No. 42), 16 atoms in the conventional cell
Cell: a = 5.053 Å, b = 9.937 Å, c = 5.654 Å
Si ×4; neighbours 5 Ge at 2.49–2.55 Å
Ge ×8; neighbours 1 Si at 2.54 Å, 3 Ge at 2.64–2.72 Å
Ge ×4; neighbours 3 Si at 2.49–2.55 Å, 2 Ge at 2.72 Å
Volume 71.0 Å³ per formula unit, formation energy 125 kJ/mol

### SiGe
Space group F-43m (No. 216), 8 atoms in the conventional cell
Cell: a = 5.522 Å
Si ×4; neighbours 4 Ge at 2.39 Å
Ge ×4; neighbours 4 Si at 2.39 Å
Volume 42.1 Å³ per formula unit, formation energy 3 kJ/mol
Same arrangement of atoms: BAs, MnAs, MnP, AlP

### SiGe
Space group P6_3mc (No. 186), 4 atoms in the conventional cell
Cell: a = 3.889 Å, c = 6.429 Å
Si ×2; neighbours 4 Ge at 2.39–2.40 Å
Ge ×2; neighbours 4 Si at 2.39–2.40 Å
Volume 42.1 Å³ per formula unit, formation energy 6 kJ/mol
Same arrangement of atoms: BeTe, AlN, BeO, BSn